# Relaxed crystal structures (computed, from a machine-learned potential, ±1.2 kcal/mol per atom)

### TmGa
Space group Cmcm (No. 63), 8 atoms in the conventional cell
Cell: a = 4.225 Å, b = 10.645 Å, c = 4.017 Å
Tm ×4 at 0.0000 0.1398 0.2500; neighbours 7 Ga at 2.99–3.13 Å, 10 Tm at 3.59–4.22 Å
Ga ×4 at 0.0000 0.4228 0.2500; neighbours 2 Ga at 2.60 Å, 7 Tm at 2.99–3.13 Å
Volume 45.2 Å³ per formula unit, formation energy -33 kcal/mol

---

### Y5Ir4Ge10
Space group P4/mbm (No. 127), 38 atoms in the conventional cell
Cell: a = 12.874 Å, c = 4.301 Å
Y ×2 at 0.5000 0.5000 0.0000; neighbours 12 Ge at 2.95–3.32 Å, 4 Ir at 3.17 Å, 2 Y at 4.30 Å
Y ×4 at 0.6741 0.1741 0.5000; neighbours 8 Ge at 2.90–3.08 Å, 4 Ir at 3.10 Å, 5 Y at 3.80–4.30 Å
Y ×4 at 0.8854 0.3854 0.5000; neighbours 10 Ge at 3.24–3.32 Å, 4 Ir at 3.30 Å, 6 Y at 3.80–4.30 Å
Ge ×4 at 0.5672 0.0672 0.0000; neighbours 1 Ge at 2.45 Å, 2 Ir at 2.49 Å, 6 Y at 2.90–3.24 Å
Ge ×8 at 0.6632 0.6999 0.0000; neighbours 2 Ir at 2.43–2.54 Å, 1 Ge at 2.49 Å, 5 Y at 3.02–3.32 Å
Ge ×8 at 0.6566 0.5047 0.5000; neighbours 2 Ir at 2.44 Å, 2 Ge at 2.85 Å, 4 Y at 2.95–3.32 Å
Ir ×8 at 0.7455 0.5204 0.0000; neighbours 5 Ge at 2.43–2.54 Å, 5 Y at 3.10–3.30 Å
Volume 356.4 Å³ per formula unit, formation energy -370 kcal/mol
Same arrangement of atoms: Yb5Rh4Ge10, Ho5Rh4Ge10, Tm5Rh4Ge10, Tm5Os4Ge10

---

### Li4Ti3Nb5O16
Space group Cm (No. 8), 56 atoms in the conventional cell
Cell: a = 10.455 Å, b = 5.958 Å, c = 9.623 Å, β = 91.49 °
Li ×2 at 0.3294 0.0000 0.9087; neighbours 4 O at 1.78–1.88 Å
Li ×2 at 0.4824 0.5000 0.9872; neighbours 4 O at 1.76–2.03 Å
Li ×2 at 0.0049 0.0000 0.4988; neighbours 4 O at 1.77–2.00 Å
Li ×2 at 0.1644 0.5000 0.3912; neighbours 4 O at 1.91–2.04 Å
Ti ×4 at 0.4102 0.2503 0.2149; neighbours 6 O at 1.97–2.13 Å
Ti ×2 at 0.3305 0.5000 0.7180; neighbours 6 O at 1.98–2.14 Å, 2 Nb at 2.79 Å
Nb ×2 at 0.3341 0.0000 0.4976; neighbours 6 O at 1.91–2.14 Å
Nb ×2 at 0.1668 0.0000 0.2075; neighbours 6 O at 2.00–2.06 Å
Nb ×2 at 0.1591 0.5000 0.9596; neighbours 6 O at 2.05–2.29 Å, 2 Nb at 2.66 Å
Nb ×4 at 0.0943 0.7168 0.7260; neighbours 6 O at 2.06–2.29 Å, 2 Nb at 2.58–2.66 Å, 1 Ti at 2.79 Å
O ×4 at 0.4177 0.2506 0.5908; neighbours 2 Nb at 1.94–2.24 Å, 1 Li at 1.97 Å, 1 Ti at 2.14 Å
O ×2 at 0.4743 0.0000 0.3401; neighbours 2 Ti at 2.02 Å, 1 Li at 2.04 Å, 1 Nb at 2.14 Å
O ×2 at 0.3313 0.0000 0.1041; neighbours 1 Li at 1.88 Å, 2 Ti at 2.00 Å, 1 Nb at 2.01 Å
O ×2 at 0.0015 0.0000 0.3150; neighbours 1 Li at 1.77 Å, 2 Ti at 2.00 Å, 1 Nb at 2.04 Å
O ×2 at 0.0046 0.0000 0.8061; neighbours 1 Li at 1.76 Å, 1 Ti at 1.99 Å, 2 Nb at 2.09 Å
O ×4 at 0.2573 0.2176 0.3448; neighbours 1 Li at 2.00 Å, 2 Nb at 2.06–2.10 Å, 1 Ti at 2.06 Å
O ×2 at 0.3358 0.5000 0.1056; neighbours 1 Li at 1.93 Å, 2 Ti at 1.97 Å, 1 Nb at 2.29 Å
O ×2 at 0.1765 0.0000 0.5946; neighbours 3 Nb at 1.91–2.29 Å, 1 Li at 2.00 Å
O ×4 at 0.2623 0.7284 0.8457; neighbours 1 Li at 1.86 Å, 1 Ti at 1.98 Å, 2 Nb at 2.07 Å
O ×2 at 0.1781 0.5000 0.5892; neighbours 1 Li at 1.91 Å, 1 Ti at 1.99 Å, 2 Nb at 2.06 Å
O ×4 at 0.0795 0.7593 0.0959; neighbours 2 Nb at 2.00–2.20 Å, 1 Li at 2.03 Å, 1 Ti at 2.13 Å
O ×2 at 0.4893 0.0000 0.8487; neighbours 1 Li at 1.78 Å, 3 Nb at 2.05–2.08 Å
Volume 299.6 Å³ per formula unit, formation energy -1758 kcal/mol

---

### LiN3S2O8
Space group P2_1 (No. 4), 28 atoms in the conventional cell
Cell: a = 7.846 Å, b = 5.684 Å, c = 9.931 Å, β = 94.67 °
Li ×2 at 0.4330 0.1330 0.6559; neighbours 4 O at 1.88–2.09 Å
S ×2 at 0.1584 0.0905 0.8792; neighbours 3 O at 1.41 Å
S ×2 at 0.5941 0.6371 0.6706; neighbours 4 O at 1.44–1.64 Å
N ×2 at 0.0826 0.0722 0.2795; neighbours 2 O at 1.16–1.47 Å
N ×2 at 0.6470 0.9819 0.0077
N ×2 at 0.1568 0.6180 0.4718
O ×2 at 0.2739 0.9610 0.9666; neighbours 1 S at 1.41 Å
O ×2 at 0.0440 0.6534 0.7687; neighbours 1 N at 1.16 Å
O ×2 at 0.9981 0.1635 0.9200; neighbours 1 S at 1.41 Å
O ×2 at 0.2027 0.1537 0.7479; neighbours 1 S at 1.42 Å, 1 Li at 2.09 Å
O ×2 at 0.4808 0.8170 0.7120; neighbours 1 S at 1.44 Å, 1 Li at 1.91 Å
O ×2 at 0.7732 0.7219 0.7530; neighbours 1 N at 1.47 Å, 1 S at 1.64 Å
O ×2 at 0.6289 0.6450 0.5306; neighbours 1 S at 1.44 Å, 1 Li at 1.88 Å
O ×2 at 0.5593 0.4052 0.7195; neighbours 1 S at 1.44 Å, 1 Li at 1.92 Å
Volume 220.7 Å³ per formula unit, formation energy -104 kcal/mol

---

### Li3CoMnO5
Space group Cm (No. 8), 40 atoms in the conventional cell
Cell: a = 12.418 Å, b = 2.849 Å, c = 9.608 Å, β = 100.16 °
Li ×2 at 0.2922 0.0000 0.8876; neighbours 6 O at 1.99–2.28 Å
Li ×2 at 0.4060 0.5000 0.7077; neighbours 6 O at 1.97–2.29 Å
Li ×2 at 0.2010 0.5000 0.0854; neighbours 6 O at 1.93–2.23 Å
Li ×2 at 0.0992 0.0000 0.3051; neighbours 6 O at 2.02–2.17 Å
Li ×2 at 0.0020 0.5000 0.5060; neighbours 6 O at 1.96–2.22 Å
Li ×2 at 0.1025 0.5000 0.8076; neighbours 6 O at 2.03–2.14 Å
Mn ×2 at 0.0043 0.0000 0.9989; neighbours 6 O at 1.78–2.00 Å
Mn ×2 at 0.2995 0.5000 0.3975; neighbours 6 O at 1.84–1.94 Å
Co ×2 at 0.1871 0.0000 0.6159; neighbours 6 O at 1.77–2.28 Å
Co ×2 at 0.4000 0.0000 0.1985; neighbours 6 O at 1.90–1.93 Å
O ×2 at 0.4558 0.0000 0.8740; neighbours 2 Mn at 1.89 Å, 4 Li at 2.03–2.15 Å
O ×2 at 0.0501 0.0000 0.6431; neighbours 1 Co at 1.77 Å, 5 Li at 1.96–2.14 Å
O ×2 at 0.3613 0.5000 0.0671; neighbours 2 Co at 1.91 Å, 1 Mn at 2.00 Å, 3 Li at 2.03–2.28 Å
O ×2 at 0.2611 0.0000 0.2610; neighbours 1 Co at 1.92 Å, 2 Mn at 1.94 Å, 3 Li at 2.13–2.23 Å
O ×2 at 0.1626 0.5000 0.4451; neighbours 1 Mn at 1.84 Å, 3 Li at 2.02–2.17 Å, 2 Co at 2.15 Å
O ×2 at 0.1395 0.0000 0.9598; neighbours 1 Mn at 1.78 Å, 5 Li at 1.93–2.13 Å
O ×2 at 0.2544 0.5000 0.7426; neighbours 2 Co at 1.96 Å, 4 Li at 1.97–2.09 Å
O ×2 at 0.0385 0.5000 0.1400; neighbours 1 Co at 1.90 Å, 2 Mn at 1.96 Å, 3 Li at 2.17 Å
O ×2 at 0.4391 0.5000 0.3333; neighbours 2 Co at 1.93 Å, 1 Mn at 1.94 Å, 3 Li at 2.05–2.22 Å
O ×2 at 0.3439 0.0000 0.5239; neighbours 2 Mn at 1.89 Å, 3 Li at 2.00–2.29 Å, 1 Co at 2.28 Å
Volume 83.7 Å³ per formula unit, formation energy -450 kcal/mol

---

### KEuWSbO6
Space group P1 (No. 1), 40 atoms in the conventional cell
Cell: a = 8.367 Å, b = 8.368 Å, c = 8.657 Å, α = 88.63 °, β = 89.29 °, γ = 88.72 °
K ×1 at 0.5078 0.0377 0.4893; neighbours 12 O at 2.57–3.44 Å
K ×1 at 0.4662 0.5119 0.9853; neighbours 10 O at 2.49–3.51 Å
K ×1 at 0.9939 0.5434 0.0480; neighbours 7 O at 2.54–3.48 Å
K ×1 at 0.0050 0.0164 0.4873; neighbours 12 O at 2.57–3.52 Å
Eu ×1 at 0.9781 0.5028 0.5364; neighbours 7 O at 2.51–3.15 Å
Eu ×1 at 0.5018 0.9877 0.9792; neighbours 9 O at 2.47–2.96 Å
Eu ×1 at 0.0111 0.9857 0.0568; neighbours 8 O at 2.46–2.69 Å
Eu ×1 at 0.5197 0.5078 0.5401; neighbours 7 O at 2.49–2.93 Å
Sb ×1 at 0.2825 0.7882 0.7254; neighbours 3 O at 1.94–1.98 Å
Sb ×1 at 0.7974 0.1980 0.7810; neighbours 3 O at 1.94–1.97 Å
Sb ×1 at 0.2767 0.2240 0.2186; neighbours 3 O at 1.97–2.02 Å
Sb ×1 at 0.7248 0.7800 0.2798; neighbours 3 O at 1.95 Å
W ×1 at 0.7455 0.2553 0.2208; neighbours 6 O at 1.75–2.18 Å
W ×1 at 0.2799 0.7499 0.2741; neighbours 6 O at 1.79–2.14 Å
W ×1 at 0.7598 0.7621 0.7405; neighbours 6 O at 1.79–2.17 Å
W ×1 at 0.2228 0.2458 0.7558; neighbours 6 O at 1.79–2.17 Å
O ×1 at 0.7860 0.0035 0.2763; neighbours 1 Sb at 1.95 Å, 1 W at 2.17 Å, 2 K at 2.61–2.96 Å, 1 Eu at 2.66 Å
O ×1 at 0.2290 0.0013 0.2762; neighbours 1 Sb at 1.97 Å, 1 W at 2.14 Å, 2 K at 2.60–3.02 Å, 1 Eu at 2.66 Å
O ×1 at 0.7067 0.9971 0.7115; neighbours 1 Sb at 1.97 Å, 1 W at 2.02 Å, 2 K at 2.57–3.15 Å, 1 Eu at 2.87 Å
O ×1 at 0.3129 0.0171 0.7381; neighbours 1 Sb at 1.94 Å, 1 W at 2.05 Å, 1 Eu at 2.64 Å, 2 K at 2.69–3.39 Å
O ×1 at 0.9631 0.2453 0.2014; neighbours 1 W at 1.83 Å, 1 Eu at 2.55 Å, 2 K at 2.81–3.11 Å
O ×1 at 0.0175 0.1127 0.7971; neighbours 1 Sb at 1.97 Å, 1 W at 2.09 Å, 1 Eu at 2.46 Å, 1 K at 2.82 Å
O ×1 at 0.0755 0.7019 0.3292; neighbours 1 W at 1.82 Å, 1 Eu at 2.56 Å, 2 K at 2.90–3.04 Å
O ×1 at 0.9586 0.7696 0.6632; neighbours 1 W at 1.79 Å, 1 Eu at 2.51 Å, 1 K at 2.57 Å
O ×1 at 0.7470 0.1449 0.9947; neighbours 1 Sb at 1.94 Å, 1 W at 2.18 Å, 2 Eu at 2.47–2.61 Å
O ×1 at 0.7983 0.7914 0.9414; neighbours 1 W at 1.80 Å, 2 Eu at 2.66–2.96 Å, 1 K at 2.76 Å
O ×1 at 0.2576 0.1794 0.9967; neighbours 1 Sb at 1.98 Å, 1 W at 2.17 Å, 2 Eu at 2.57–2.69 Å, 1 K at 3.32 Å
O ×1 at 0.2441 0.7698 0.0667; neighbours 1 W at 1.83 Å, 2 Eu at 2.63–2.94 Å, 2 K at 2.86–2.91 Å
O ×1 at 0.7165 0.4404 0.1254; neighbours 1 W at 1.75 Å, 2 K at 2.49–2.57 Å
O ×1 at 0.3727 0.5554 0.2872; neighbours 1 W at 1.79 Å, 1 Eu at 2.54 Å, 1 K at 2.75 Å
O ×1 at 0.7464 0.5457 0.7284; neighbours 1 W at 1.82 Å, 2 Eu at 2.55–2.56 Å, 2 K at 3.22–3.48 Å
O ×1 at 0.1117 0.4240 0.8034; neighbours 1 W at 1.79 Å, 2 K at 2.54–3.48 Å, 1 Eu at 2.64 Å
O ×1 at 0.5167 0.1916 0.2073; neighbours 1 W at 2.00 Å, 1 Sb at 2.02 Å, 1 Eu at 2.65 Å, 2 K at 2.73–3.28 Å
O ×1 at 0.4259 0.3174 0.7489; neighbours 1 W at 1.81 Å, 1 Eu at 2.51 Å, 2 K at 2.67–3.34 Å
O ×1 at 0.5044 0.8375 0.2295; neighbours 1 Sb at 1.95 Å, 1 W at 2.06 Å, 1 Eu at 2.48 Å, 2 K at 2.84–3.51 Å
O ×1 at 0.5093 0.7498 0.7800; neighbours 1 Sb at 1.98 Å, 1 W at 2.12 Å, 2 K at 2.66–3.44 Å, 2 Eu at 2.66–2.93 Å
O ×1 at 0.7314 0.3212 0.4213; neighbours 1 W at 1.84 Å, 2 Eu at 2.56–2.80 Å, 2 K at 3.09–3.43 Å
O ×1 at 0.6878 0.7473 0.5010; neighbours 1 Sb at 1.95 Å, 1 W at 2.17 Å, 2 Eu at 2.49–3.15 Å, 2 K at 2.83–3.52 Å
O ×1 at 0.1789 0.2663 0.5525; neighbours 1 W at 1.81 Å, 1 Eu at 2.57 Å, 2 K at 2.65–3.36 Å
O ×1 at 0.3293 0.7725 0.5044; neighbours 1 Sb at 1.95 Å, 1 W at 2.06 Å, 2 K at 2.70–3.36 Å, 1 Eu at 2.71 Å
Volume 151.4 Å³ per formula unit, formation energy -532 kcal/mol